Polymorphs of GaO2 (calculated, machine-learned potential, ±7 meV/atom)

a) Pnma, 29.8 Å³ per formula unit, energy above the lowest 244 meV/atom; a = 9.757 Å, b = 2.992 Å, c = 4.085 Å
   Ga (0.865, 0.250, 0.101): 6 O at 1.95–2.02 Å
   O (0.566, 0.250, 0.314): 3 Ga at 2.00–2.02 Å
   O (0.688, 0.250, 0.880): 3 Ga at 1.95 Å
b) Fdd2, 28.7 Å³ per formula unit, energy above the lowest 0 meV/atom; a = 6.785 Å, b = 7.420 Å, c = 9.107 Å
   Ga (0.242, 0.544, 0.739): 6 O at 1.96–2.02 Å
   O (0.250, 0.750, 0.874): 4 Ga at 1.96–1.98 Å
   O (0.250, 0.750, 0.594): 4 Ga at 2.02 Å
   O (0.584, 0.937, 0.902): 1 O at 1.47 Å, 2 Ga at 1.99 Å